Relaxed crystal structures (calculated, from a machine-learned potential, ±0.03 eV per atom)

### Mg2Sc3VS8
Space group R-3m (No. 166), 42 atoms in the conventional cell
Cell: a = 7.451 Å, c = 18.093 Å
Mg ×6 at 0.0000 0.0000 0.1248; neighbours 4 S at 2.40–2.44 Å
Sc ×9 at 0.6667 0.8333 0.3333; neighbours 6 S at 2.55–2.57 Å
V ×3 at 0.3333 0.6667 0.1667; neighbours 6 S at 2.48 Å
S ×18 at 0.6403 0.8201 0.0841; neighbours 1 Mg at 2.44 Å, 1 V at 2.48 Å, 2 Sc at 2.57 Å
S ×6 at 0.3333 0.6667 0.4091; neighbours 1 Mg at 2.40 Å, 3 Sc at 2.55 Å
Volume 290.0 Å³ per formula unit, formation energy -26.12 eV per formula unit
Same arrangement of atoms: Mg2Fe3TiS8, Li2Co3NiO8, Mg2AlTi3S8, Mg2Lu3VS8

### MgCo6O10F2
Space group P2/m (No. 10), 19 atoms in the conventional cell
Cell: a = 4.655 Å, b = 2.836 Å, c = 13.649 Å, β = 99.41 °
Mg ×1 at 0.5000 0.0000 0.5000; neighbours 6 O at 1.98–2.04 Å
Co ×1 at 0.0000 0.0000 0.0000; neighbours 6 O at 1.86–1.89 Å
Co ×2 at 0.0981 0.0000 0.3133; neighbours 4 O at 1.86–2.11 Å, 2 F at 2.08 Å
Co ×2 at 0.5774 0.5000 0.1434; neighbours 5 O at 1.84–1.87 Å, 1 F at 1.96 Å
Co ×1 at 0.0000 0.5000 0.5000; neighbours 6 O at 1.86–1.88 Å
O ×2 at 0.1223 0.5000 0.9289; neighbours 3 Co at 1.84–1.86 Å
O ×2 at 0.7301 0.5000 0.5869; neighbours 3 Co at 1.86–2.04 Å, 2 Mg at 2.04 Å
O ×2 at 0.2333 0.0000 0.7830; neighbours 3 Co at 1.86–1.87 Å
O ×2 at 0.3770 0.0000 0.0768; neighbours 3 Co at 1.85–1.89 Å
O ×2 at 0.8228 0.0000 0.4217; neighbours 3 Co at 1.88–2.11 Å, 1 Mg at 1.98 Å
F ×2 at 0.2907 0.5000 0.2337; neighbours 3 Co at 1.96–2.08 Å
Volume 177.7 Å³ per formula unit, formation energy -25.47 eV per formula unit

### Cs2NaCaCl6
Space group Fm-3m (No. 225), 40 atoms in the conventional cell
Cell: a = 10.630 Å
Cs ×8 at 0.7500 0.2500 0.2500; neighbours 12 Cl at 3.76 Å
Na ×4 at 0.5000 0.0000 0.5000; neighbours 6 Cl at 2.66 Å
Ca ×4 at 0.0000 0.5000 0.0000; neighbours 6 Cl at 2.66 Å
Cl ×24 at 0.7499 0.0000 0.5000; neighbours 1 Na at 2.66 Å, 1 Ca at 2.66 Å, 4 Cs at 3.76 Å
Volume 300.3 Å³ per formula unit, formation energy -20.26 eV per formula unit
Same arrangement of atoms: Cs2AlAuBr6, Cs2ErAuCl6, Sr2YWO6, Ba2SmBiO6

### Mo2P3O13
Space group P-1 (No. 2), 36 atoms in the conventional cell
Cell: a = 8.740 Å, b = 8.819 Å, c = 8.909 Å, α = 111.14 °, β = 105.62 °, γ = 110.23 °
Mo ×2 at 0.6626 0.6798 0.8397; neighbours 6 O at 1.66–2.21 Å
Mo ×2 at 0.0211 0.6741 0.3445; neighbours 6 O at 1.66–2.17 Å
P ×2 at 0.1743 0.0844 0.7340; neighbours 4 O at 1.48–1.60 Å
P ×2 at 0.2639 0.5153 0.5159; neighbours 4 O at 1.50–1.56 Å
P ×2 at 0.9069 0.0812 0.8491; neighbours 4 O at 1.47–1.59 Å
O ×2 at 0.7407 0.9436 0.8352; neighbours 1 P at 1.47 Å, 1 Mo at 2.21 Å
O ×2 at 0.5908 0.3659 0.2906; neighbours 1 P at 1.51 Å, 1 Mo at 2.02 Å
O ×2 at 0.2208 0.6432 0.4487; neighbours 1 P at 1.56 Å, 1 Mo at 1.90 Å
O ×2 at 0.3254 0.1683 0.9200; neighbours 1 P at 1.52 Å, 1 Mo at 2.03 Å
O ×2 at 0.1595 0.2427 0.7066; neighbours 1 P at 1.54 Å, 1 Mo at 1.97 Å
O ×2 at 0.8914 0.4631 0.1619; neighbours 1 Mo at 1.66 Å
O ×2 at 0.1330 0.8032 0.2378; neighbours 1 P at 1.56 Å, 1 Mo at 1.92 Å
O ×2 at 0.9173 0.6109 0.4933; neighbours 1 P at 1.55 Å, 1 Mo at 1.93 Å
O ×2 at 0.3957 0.5208 0.1619; neighbours 1 Mo at 1.66 Å
O ×2 at 0.0159 0.0260 0.2675; neighbours 2 P at 1.59 Å
O ×2 at 0.6846 0.6019 0.6074; neighbours 1 P at 1.50 Å, 1 Mo at 2.02 Å
O ×2 at 0.9371 0.7840 0.9623; neighbours 1 P at 1.52 Å, 1 Mo at 2.03 Å
O ×2 at 0.1849 0.9496 0.5845; neighbours 1 P at 1.48 Å, 1 Mo at 2.17 Å
Volume 268.3 Å³ per formula unit, formation energy -39.93 eV per formula unit

---

Relaxed crystal structures (±0.07 eV/atom)

Sc2InC
Space group P6_3/mmc (No. 194), 8 atoms in the conventional cell
Cell: a = 3.327 Å, c = 15.223 Å
Sc ×4 at 0.6667 0.3333 0.5805; neighbours 3 C at 2.28 Å, 9 Sc at 3.11–3.33 Å, 3 In at 3.22 Å
In ×2 at 0.6667 0.3333 0.2500; neighbours 6 Sc at 3.22 Å, 6 In at 3.33 Å
C ×2 at 0.0000 0.0000 0.5000; neighbours 6 Sc at 2.28 Å
Volume 73.0 Å³ per formula unit, formation energy -0.668 eV/atom
Same arrangement of atoms: Ti2SnC, Ti2TlC, Nb2InC, Ta2InC

---

SmZn2Al2
Space group I4/mmm (No. 139), 10 atoms in the conventional cell
Cell: a = 4.129 Å, c = 10.966 Å
Sm ×2 at 0.0000 0.0000 0.0000; neighbours 8 Zn at 3.16 Å, 8 Al at 3.43 Å, 4 Sm at 4.13 Å
Al ×4 at 0.0000 0.5000 0.2500; neighbours 4 Zn at 2.58 Å, 4 Al at 2.92 Å, 4 Sm at 3.43 Å
Zn ×4 at 0.5000 0.5000 0.1096; neighbours 1 Zn at 2.40 Å, 4 Al at 2.58 Å, 4 Sm at 3.16 Å
Volume 93.5 Å³ per formula unit, formation energy -0.441 eV/atom
Same arrangement of atoms: LuCu2Si2, CaZn2Al2, UMn2Ge2, YFe2Ge2

---

Na12Ca4Ta2Si3P6O36
Space group P3c1 (No. 158), 126 atoms in the conventional cell
Cell: a = 9.150 Å, c = 22.031 Å
Na ×6 at 0.3565 0.3468 0.2314; neighbours 6 O at 2.24–3.02 Å
Na ×6 at 0.9687 0.6671 0.5841; neighbours 7 O at 2.26–2.75 Å
Na ×6 at 0.6341 0.0163 0.9055; neighbours 7 O at 2.34–3.05 Å
Na ×2 at 0.6667 0.3333 0.4876; neighbours 6 O at 2.40–2.51 Å
Na ×2 at 0.3333 0.6667 0.8285; neighbours 6 O at 2.61–2.76 Å
Na ×2 at 0.0000 0.0000 0.1720; neighbours 6 O at 2.48–2.64 Å
Ca ×2 at 0.6667 0.3333 0.3410; neighbours 6 O at 2.26–2.32 Å
Ca ×2 at 0.6667 0.3333 0.6413; neighbours 6 O at 2.37 Å
Ca ×2 at 0.3333 0.6667 0.6788; neighbours 6 O at 2.22–2.33 Å
Ca ×2 at 0.0000 0.0000 0.0263; neighbours 6 O at 2.18–2.42 Å
Ta ×2 at 0.3333 0.6667 0.9797; neighbours 6 O at 1.96–1.99 Å
Ta ×2 at 0.0000 0.0000 0.3303; neighbours 6 O at 1.90–2.07 Å
Si ×6 at 0.2944 0.9952 0.9261; neighbours 4 O at 1.57–1.69 Å
P ×6 at 0.9767 0.3163 0.2503; neighbours 4 O at 1.52–1.57 Å
P ×6 at 0.6233 0.6530 0.5827; neighbours 4 O at 1.52–1.59 Å
O ×6 at 0.9259 0.3956 0.3008; neighbours 1 P at 1.52 Å, 1 Ca at 2.32 Å, 2 Na at 2.41–2.55 Å
O ×6 at 0.4205 0.2815 0.6952; neighbours 1 P at 1.54 Å, 1 Ca at 2.37 Å, 3 Na at 2.39–3.02 Å
O ×6 at 0.5036 0.5880 0.6364; neighbours 1 P at 1.52 Å, 1 Ca at 2.22 Å, 2 Na at 2.41–2.56 Å
O ×6 at 0.1538 0.6715 0.0290; neighbours 1 P at 1.59 Å, 1 Ta at 1.99 Å, 1 Na at 3.05 Å
O ×6 at 0.2273 0.0118 0.9896; neighbours 1 Si at 1.57 Å, 1 Ca at 2.18 Å, 1 Na at 2.26 Å
O ×6 at 0.7982 0.9366 0.3742; neighbours 1 Si at 1.69 Å, 1 Ta at 1.90 Å, 1 Na at 2.62 Å
O ×6 at 0.6971 0.1594 0.4058; neighbours 1 Si at 1.58 Å, 1 Ca at 2.26 Å, 3 Na at 2.34–2.51 Å
O ×6 at 0.6668 0.5184 0.5650; neighbours 1 P at 1.52 Å, 1 Ca at 2.38 Å, 3 Na at 2.40–2.72 Å
O ×6 at 0.2657 0.4308 0.7388; neighbours 1 P at 1.53 Å, 2 Na at 2.24–2.76 Å, 1 Ca at 2.33 Å
O ×6 at 0.3268 0.8311 0.9241; neighbours 1 Si at 1.67 Å, 1 Ta at 1.96 Å, 3 Na at 2.49–2.78 Å
O ×6 at 0.0425 0.8221 0.0972; neighbours 1 P at 1.53 Å, 3 Na at 2.39–2.75 Å, 1 Ca at 2.42 Å
O ×6 at 0.9435 0.1359 0.2687; neighbours 1 P at 1.57 Å, 1 Ta at 2.07 Å, 2 Na at 2.45–2.64 Å
Volume 798.7 Å³ per formula unit, formation energy -2.818 eV/atom

---

Cs2CuTbCl6
Space group Fm-3m (No. 225), 40 atoms in the conventional cell
Cell: a = 10.374 Å
Cs ×8 at 0.7500 0.2500 0.2500; neighbours 12 Cl at 3.67 Å
Tb ×4 at 0.0000 0.0000 0.0000; neighbours 6 Cl at 2.63 Å
Cu ×4 at 0.5000 0.0000 0.0000; neighbours 6 Cl at 2.56 Å
Cl ×24 at 0.7536 0.0000 0.5000; neighbours 1 Cu at 2.56 Å, 1 Tb at 2.63 Å, 4 Cs at 3.67 Å
Volume 279.1 Å³ per formula unit, formation energy -2.175 eV/atom
Same arrangement of atoms: Eu2CrZrO6, Rb2LiDyBr6, Rb2NaTaI6, Rb2PrAuCl6

---

Gd3Br2O6
Space group P1 (No. 1), 22 atoms in the conventional cell
Cell: a = 4.154 Å, b = 6.951 Å, c = 13.545 Å, α = 86.34 °, β = 89.57 °, γ = 89.31 °
Gd ×1 at 0.3059 0.7478 0.5018; neighbours 5 O at 2.24–2.48 Å, 4 Br at 3.17–3.33 Å
Gd ×1 at 0.7527 0.2715 0.9675; neighbours 4 O at 2.14–2.34 Å, 3 Br at 2.87–3.00 Å
Gd ×1 at 0.7595 0.0956 0.3674; neighbours 7 O at 2.24–2.43 Å, 1 Br at 2.98 Å
Gd ×1 at 0.7598 0.0435 0.6466; neighbours 8 O at 2.24–2.65 Å, 1 Br at 2.95 Å
Gd ×1 at 0.2647 0.0165 0.1486; neighbours 8 O at 2.31–2.61 Å
Gd ×1 at 0.2644 0.8923 0.8760; neighbours 8 O at 2.26–2.79 Å, 1 Br at 2.88 Å
Br ×1 at 0.7840 0.5246 0.3644; neighbours 3 Gd at 2.98–3.33 Å
Br ×1 at 0.7913 0.4675 0.6228; neighbours 3 Gd at 2.95–3.27 Å
Br ×1 at 0.5046 0.5462 0.0994; neighbours 1 O at 1.83 Å, 1 Gd at 2.87 Å
Br ×1 at 0.2507 0.4870 0.8452; neighbours 3 Gd at 2.88–3.00 Å
O ×1 at 0.7583 0.0601 0.8415; neighbours 1 O at 1.50 Å, 4 Gd at 2.32–2.65 Å
O ×1 at 0.7478 0.2076 0.1242; neighbours 3 Gd at 2.14–2.52 Å
O ×1 at 0.2678 0.8545 0.6724; neighbours 1 O at 1.51 Å, 4 Gd at 2.45–2.79 Å
O ×1 at 0.2647 0.9286 0.3386; neighbours 1 O at 1.51 Å, 4 Gd at 2.42–2.61 Å
O ×1 at 0.8094 0.8758 0.5046; neighbours 4 Gd at 2.24–2.34 Å
O ×1 at 0.2485 0.1266 0.9842; neighbours 4 Gd at 2.26–2.34 Å
O ×1 at 0.7652 0.8574 0.8105; neighbours 1 O at 1.50 Å, 3 Gd at 2.27–2.50 Å
O ×1 at 0.7652 0.9398 0.2153; neighbours 3 Gd at 2.31–2.39 Å
O ×1 at 0.2628 0.0529 0.7116; neighbours 1 O at 1.51 Å, 3 Gd at 2.24–2.43 Å
O ×1 at 0.2626 0.1417 0.3075; neighbours 1 O at 1.51 Å, 3 Gd at 2.24–2.37 Å
O ×1 at 0.4204 0.0896 0.5094; neighbours 3 Gd at 2.34–2.44 Å
O ×1 at 0.3495 0.7728 0.0405; neighbours 1 Br at 1.83 Å, 2 Gd at 2.33–2.36 Å
Volume 195.1 Å³ per formula unit, formation energy -2.379 eV/atom

---

BaNdEuSbO6
Space group F-43m (No. 216), 40 atoms in the conventional cell
Cell: a = 8.471 Å
Ba ×4 at 0.0000 0.0000 0.5000; neighbours 12 O at 3.00 Å
Nd ×4 at 0.7500 0.2500 0.2500; neighbours 6 O at 2.27 Å
Eu ×4 at 0.0000 0.0000 0.0000; neighbours 12 O at 3.00 Å
Sb ×4 at 0.7500 0.2500 0.7500; neighbours 6 O at 1.97 Å
O ×24 at 0.9824 0.2500 0.7500; neighbours 1 Sb at 1.97 Å, 1 Nd at 2.27 Å, 2 Ba at 3.00 Å, 2 Eu at 3.00 Å
Volume 152.0 Å³ per formula unit, formation energy -2.914 eV/atom
Same arrangement of atoms: NaPrMnWO6, KSrNdSeO6, KLaTbSbO6, NaInNbWO6

---

CeUN2
Space group P4/mmm (No. 123), 4 atoms in the conventional cell
Cell: a = 3.486 Å, c = 4.926 Å
Ce ×1 at 0.5000 0.5000 0.5000; neighbours 6 N at 2.46 Å
U ×1 at 0.0000 0.0000 0.0000; neighbours 6 N at 2.46 Å
N ×1 at 0.0000 0.0000 0.5000; neighbours 2 U at 2.46 Å, 4 Ce at 2.47 Å
N ×1 at 0.5000 0.5000 0.0000; neighbours 2 Ce at 2.46 Å, 4 U at 2.47 Å
Volume 59.9 Å³ per formula unit, formation energy -1.556 eV/atom
Same arrangement of atoms: SmUN2, CaPbSe2, AgErSe2, AgHoSe2

---

RbLiH12N4Se3
Space group C2/c (No. 15), 168 atoms in the conventional cell
Cell: a = 19.619 Å, b = 5.952 Å, c = 20.294 Å, β = 112.66 °
Rb ×8 at 0.1874 0.0243 0.2604; neighbours 8 Se at 3.46–3.66 Å, 2 N at 3.77–3.79 Å
Li ×8 at 0.9009 0.9094 0.5487; neighbours 4 N at 2.05–2.08 Å
H ×8 at 0.0149 0.1489 0.1635; neighbours 1 N at 1.02 Å
H ×8 at 0.9631 0.9647 0.1822; neighbours 1 N at 1.02 Å
H ×8 at 0.7926 0.1245 0.5735; neighbours 1 N at 1.02 Å
H ×8 at 0.2613 0.4926 0.4971; neighbours 1 N at 1.02 Å
H ×8 at 0.8761 0.5054 0.0674; neighbours 1 N at 1.02 Å
H ×8 at 0.7829 0.8509 0.5715; neighbours 1 N at 1.02 Å
H ×8 at 0.4060 0.3917 0.4243; neighbours 1 N at 1.02 Å
H ×8 at 0.0191 0.8807 0.1460; neighbours 1 N at 1.02 Å
H ×8 at 0.4547 0.6142 0.4573; neighbours 1 N at 1.02 Å
H ×8 at 0.9616 0.4929 0.0740; neighbours 1 N at 1.02 Å
H ×8 at 0.3660 0.6260 0.4268; neighbours 1 N at 1.02 Å
H ×8 at 0.8942 0.5101 0.9956; neighbours 1 N at 1.01 Å
Se ×8 at 0.0965 0.5254 0.2719; neighbours 2 Se at 2.36 Å, 2 Rb at 3.52 Å
Se ×8 at 0.2195 0.5208 0.3562; neighbours 1 Se at 2.36 Å, 3 Rb at 3.46–3.50 Å
Se ×8 at 0.1103 0.5280 0.1612; neighbours 1 Se at 2.36 Å, 3 Rb at 3.57–3.66 Å
N ×8 at 0.9840 0.0077 0.1453; neighbours 3 H at 1.02 Å, 1 Li at 2.07 Å, 1 Rb at 3.77 Å
N ×8 at 0.7987 0.9822 0.5483; neighbours 3 H at 1.02 Å, 1 Li at 2.05 Å, 1 Rb at 3.79 Å
N ×8 at 0.4096 0.5278 0.4560; neighbours 3 H at 1.02 Å, 1 Li at 2.08 Å
N ×8 at 0.9094 0.4382 0.0445; neighbours 3 H at 1.01 Å, 1 Li at 2.08 Å
Volume 273.4 Å³ per formula unit, formation energy -0.477 eV/atom